Relaxed crystal structures (computed, machine-learned potential, ±1.5 kcal/mol per atom)

PrCoAl4
Space group Pmma (No. 51), 12 atoms in the conventional cell
Cell: a = 7.605 Å, b = 4.033 Å, c = 6.854 Å
Pr ×2 at 0.7500 0.0000 0.3830
Al ×2 at 0.5000 0.0000 0.0000
Al ×2 at 0.7500 0.5000 0.0438
Al ×4 at 0.0690 0.5000 0.3004
Co ×2 at 0.2500 0.0000 0.1862
Volume 105.1 Å³ per formula unit, formation energy −76 kcal/mol

CoPr3AlS7
Space group P6_3 (No. 173), 24 atoms in the conventional cell
Cell: a = 9.923 Å, c = 5.949 Å
Pr ×6 at 0.8571 0.2299 0.7584
Al ×2 at 0.6667 0.3333 0.3371
Co ×2 at 0.0000 0.0000 0.9697
S ×6 at 0.9088 0.1429 0.2108
S ×6 at 0.5776 0.0962 0.4847
S ×2 at 0.6667 0.3333 0.9678
Volume 253.6 Å³ per formula unit, formation energy −523 kcal/mol

PuCoAl
Space group P-62m (No. 189), 9 atoms in the conventional cell
Cell: a = 6.724 Å, c = 3.982 Å
Pu ×3 at 0.4200 0.4200 0.0000
Al ×3 at 0.7653 0.7653 0.5000
Co ×2 at 0.6667 0.3333 0.5000
Co ×1 at 0.0000 0.0000 0.0000
Volume 52.0 Å³ per formula unit, formation energy −28 kcal/mol